# Lowest-energy products of mixtures of solids, 0 K (computed)

SbF3 + NiF2: no products of lower energy found
2 LiF + RuF4 -> Li2RuF6   -21 ± 1.5 kcal/mol


BI3 + HfI4: no products of lower energy found
Er2Se3 + P2Se5 → 2 Se + 2 ErSe2 + 2 PSe   -16 ± 40 kJ/mol
SnSe + Zn → Sn + ZnSe   -82 ± 11 kJ/mol
Nd2Se3 + EuSe → Nd2EuSe4   -14 ± 20 kJ/mol
TmBr3 + Zn: no products of lower energy found
CeCl3 + 3 Rb → Ce + 3 RbCl   -249 ± 13 kJ/mol
PrF3 + CrF3: no products of lower energy found
2 MoS2 + 3 Cr → 2 Mo + Cr3S4   -48 ± 30 kJ/mol
GeO2 + Ag: no products of lower energy found
Tb2Se3 + La2Se3: no products of lower energy found


GaCl3 + TcCl4: no products of lower energy found
BN + CrN: no products of lower energy found
FeI2 + AlI3: no products of lower energy found


BN + ErN: no products of lower energy found
HgI2 + 2 Tl → Hg + 2 TlI   -34 ± 2 kcal/mol